Polymorphs of Sr4MgTb2Ru2O12 (calculated, from a machine-learned potential, ±14 kJ/mol)

1) P1, 285.7 Å³ per formula unit, energy above the lowest 0.0 kJ/mol; a = 5.760 Å, b = 6.025 Å, c = 8.250 Å, α = 87.2 °, β = 88.4 °, γ = 87.9 °
   Sr: 9 O at 2.37–3.37 Å
   Tb: 6 O at 2.12–2.69 Å
   Mg: 5 O at 1.93–2.35 Å
   Ru: 6 O at 1.91–2.14 Å
   O: 1 Ru at 1.91–2.14 Å, 1 Tb at 2.12–2.69 Å, 0 to 1 Mg at 1.93–2.35 Å, 3 Sr at 2.37–3.37 Å
2) P1, 287.9 Å³ per formula unit, energy above the lowest 38.4 kJ/mol; a = 5.679 Å, b = 6.006 Å, c = 8.462 Å, α = 94.0 °, β = 91.2 °, γ = 90.2 °
   Sr: 7 to 10 O at 2.38–3.38 Å
   Tb: 6 O at 2.15–2.67 Å
   Mg: 5 O at 1.97–2.21 Å
   Ru: 6 O at 1.94–2.15 Å
   O: 1 Ru at 1.94–2.15 Å, 1 Tb at 2.15–2.67 Å, 2 to 4 Sr at 2.38–3.38 Å, 0 to 1 Mg at 1.97–2.21 Å
3) P1, 287.1 Å³ per formula unit, energy above the lowest 7.8 kJ/mol; a = 5.839 Å, b = 5.920 Å, c = 8.321 Å, α = 88.9 °, β = 86.7 °, γ = 89.4 °
   Sr: 8 to 9 O at 2.34–3.33 Å
   Tb: 6 O at 2.17–2.43 Å
   Mg: 4 O at 1.92–1.96 Å
   Ru: 6 O at 1.89–2.17 Å
   O: 1 Ru at 1.89–2.17 Å, 1 Tb at 2.17–2.43 Å, 2 to 3 Sr at 2.34–3.33 Å, 0 to 1 Mg at 1.92–1.96 Å
4) P1, 287.4 Å³ per formula unit, energy above the lowest 62.2 kJ/mol; a = 5.735 Å, b = 6.102 Å, c = 8.219 Å, α = 90.5 °, β = 90.2 °, γ = 92.1 °
   Sr: 9 to 10 O at 2.35–3.29 Å
   Tb: 6 O at 2.15–2.90 Å
   Mg: 5 O at 1.96–2.17 Å
   Ru: 6 O at 1.96–2.11 Å
   O: 1 Ru at 1.96–2.11 Å, 1 Tb at 2.15–2.90 Å, 2 to 4 Sr at 2.35–3.29 Å, 0 to 1 Mg at 1.96–2.17 Å